## Crystal structures (computed, machine-learned potential, ±0.7 kcal/mol per atom)

### YbSe
Space group P6_3/mmc (No. 194), 4 atoms in the conventional cell
Cell: a = 4.989 Å, c = 5.872 Å
Yb ×2 at 0.3333 0.6667 0.7500; neighbours 5 Se at 2.88–2.94 Å
Se ×2 at 0.3333 0.6667 0.2500; neighbours 5 Yb at 2.88–2.94 Å
Volume 63.3 Å³ per formula unit, formation energy -95 kcal/mol
Same arrangement of atoms: ErO, SmSe, AlN, LaF

---

### Yb5Se7
Space group C2/m (No. 12), 24 atoms in the conventional cell
Cell: a = 13.086 Å, b = 3.922 Å, c = 11.974 Å, β = 104.47 °
Yb ×4 at 0.6150 0.5000 0.4210; neighbours 6 Se at 2.76–2.87 Å
Yb ×4 at 0.8036 0.5000 0.1873; neighbours 7 Se at 2.81–3.06 Å
Yb ×2 at 0.0000 0.0000 0.0000; neighbours 6 Se at 2.75–2.80 Å
Se ×4 at 0.7413 0.0000 0.3546; neighbours 5 Yb at 2.80–3.06 Å
Se ×4 at 0.5381 0.5000 0.7843; neighbours 4 Yb at 2.75–2.81 Å
Se ×4 at 0.6579 0.0000 0.0505; neighbours 5 Yb at 2.80–3.01 Å
Se ×2 at 0.0000 0.5000 0.5000; neighbours 4 Yb at 2.78 Å
Volume 297.5 Å³ per formula unit, formation energy -531 kcal/mol

---

### Yb3Se4
Space group P2/m (No. 10), 7 atoms in the conventional cell
Cell: a = 6.899 Å, b = 4.048 Å, c = 7.057 Å, β = 108.12 °
Yb ×1 at 0.0000 0.0000 0.0000; neighbours 6 Se at 2.88–2.92 Å
Yb ×1 at 0.0000 0.5000 0.5000; neighbours 6 Se at 2.81–2.83 Å
Yb ×1 at 0.5000 0.0000 0.5000; neighbours 6 Se at 2.77–2.84 Å
Se ×2 at 0.7419 0.5000 0.7430; neighbours 5 Yb at 2.83–2.92 Å
Se ×2 at 0.7579 0.0000 0.2674; neighbours 4 Yb at 2.77–2.88 Å
Volume 187.3 Å³ per formula unit, formation energy -318 kcal/mol

---

### ZnSe
Space group P6_3mc (No. 186), 4 atoms in the conventional cell
Cell: a = 3.989 Å, c = 6.549 Å
Zn ×2 at 0.3333 0.6667 0.0004; neighbours 4 Se at 2.45 Å
Se ×2 at 0.3333 0.6667 0.3746; neighbours 4 Zn at 2.45 Å
Volume 45.1 Å³ per formula unit, formation energy -42 kcal/mol
Same arrangement of atoms: AlAs, BN, MgSe, MgS

---

### ZnSe
Space group F-43m (No. 216), 8 atoms in the conventional cell
Cell: a = 5.649 Å
Zn ×4 at 0.7500 0.7500 0.7500; neighbours 4 Se at 2.45 Å
Se ×4 at 0.5000 0.5000 0.5000; neighbours 4 Zn at 2.45 Å
Volume 45.1 Å³ per formula unit, formation energy -43 kcal/mol
Same arrangement of atoms: AlN, TlP, GaGe, InAs

---

### Zr3Se4
Space group Amm2 (No. 38), 14 atoms in the conventional cell
Cell: a = 3.730 Å, b = 7.631 Å, c = 10.790 Å
Zr ×4 at 0.0000 0.2685 0.7295; neighbours 6 Se at 2.61–2.79 Å
Zr ×2 at 0.5000 0.0000 0.0265; neighbours 6 Se at 2.72–2.91 Å
Se ×2 at 0.5000 0.0000 0.7570; neighbours 5 Zr at 2.79–2.91 Å
Se ×4 at 0.0000 0.2468 0.4881; neighbours 4 Zr at 2.61–2.79 Å
Se ×2 at 0.5000 0.0000 0.2812; neighbours 5 Zr at 2.63–2.75 Å
Volume 153.5 Å³ per formula unit, formation energy -248 kcal/mol